Relaxed crystal structures (computed, ±5 kJ/mol per atom)

### K4Sn23
Space group Pm-3n (No. 223), 54 atoms in the conventional cell
Cell: a = 12.261 Å
K ×6 at 0.0000 0.2500 0.5000
K ×2 at 0.5000 0.5000 0.5000
Sn ×16 at 0.6838 0.6838 0.3162
Sn ×24 at 0.0000 0.3082 0.1174
Sn ×6 at 0.5000 0.2500 0.0000
Volume 921.5 Å³ per formula unit, formation energy −275 kJ/mol

### K4CuI2O20
Space group Pc (No. 7), 54 atoms in the conventional cell
Cell: a = 7.356 Å, b = 11.355 Å, c = 11.364 Å, β = 111.84 °
K ×2 at 0.5637 0.5222 0.8067
K ×2 at 0.4565 0.9353 0.1745
K ×2 at 0.0611 0.2946 0.1814
K ×2 at 0.9816 0.1974 0.8255
Cu ×2 at 0.0082 0.2532 0.4966
I ×2 at 0.1209 0.4898 0.4679
I ×2 at 0.9005 0.0152 0.5287
O ×2 at 0.5347 0.3024 0.9159
O ×2 at 0.4931 0.1885 0.1596
O ×2 at 0.5907 0.3588 0.5686
O ×2 at 0.2788 0.1107 0.3497
O ×2 at 0.2997 0.5801 0.5836
O ×2 at 0.7330 0.9219 0.4108
O ×2 at 0.9362 0.3671 0.3755
O ×2 at 0.0754 0.1439 0.6203
O ×2 at 0.1702 0.6315 0.0899
O ×2 at 0.8541 0.8650 0.9046
O ×2 at 0.2212 0.4894 0.3473
O ×2 at 0.7947 0.0150 0.6463
O ×2 at 0.9197 0.4108 0.9408
O ×2 at 0.1085 0.0804 0.0669
O ×2 at 0.3074 0.8011 0.9319
O ×2 at 0.6299 0.6842 0.1828
O ×2 at 0.3915 0.2429 0.8654
O ×2 at 0.6334 0.2498 0.1747
O ×2 at 0.5982 0.7179 0.9845
O ×2 at 0.3370 0.9915 0.8999
Volume 440.5 Å³ per formula unit, formation energy −1487 kJ/mol

### BF2
Space group P2_1/c (No. 14), 12 atoms in the conventional cell
Cell: a = 4.756 Å, b = 6.376 Å, c = 6.337 Å, β = 124.21 °
B ×4 at 0.8524 0.9342 0.8640
F ×4 at 0.9450 0.7938 0.7607
F ×4 at 0.5243 0.9673 0.7459
Volume 39.7 Å³ per formula unit, formation energy −739 kJ/mol